Polymorphs of LiFeHP2O7 (calculated, from a machine-learned potential, ±8 kJ/mol)

a) P-1, 129.1 Å³ per formula unit, energy above the lowest 45.7 kJ/mol
   Li: 5 O at 1.86–2.40 Å
   Fe: 4 to 5 O at 1.96–2.44 Å
   P: 4 O at 1.47–1.61 Å
   H: 1 O at 0.98 Å
   O: 0 to 1 H at 0.98 Å, 1 to 2 P at 1.47–1.61 Å, 0 to 2 Li at 1.86–2.40 Å, 0 to 2 Fe at 1.96–2.44 Å
b) P-1, 123.4 Å³ per formula unit, energy above the lowest 0.0 kJ/mol
   Li: 4 O at 1.95–2.40 Å
   Fe: 6 O at 2.00–2.23 Å
   P: 4 O at 1.50–1.63 Å
   H: 1 O at 1.01 Å
   O: 0 to 1 H at 1.01 Å, 1 to 2 P at 1.50–1.63 Å, 0 to 2 Li at 1.95–2.40 Å, 0 to 2 Fe at 2.00–2.23 Å
c) P-1, 132.3 Å³ per formula unit, energy above the lowest 21.2 kJ/mol
   Li: 4 O at 1.89–2.00 Å
   Fe: 6 O at 2.02–2.55 Å
   P: 4 O at 1.48–1.60 Å
   H: 1 O at 0.99 Å
   O: 1 to 2 P at 1.48–1.60 Å, 0 to 2 Fe at 2.02–2.55 Å, 0 to 2 Li at 1.89–2.00 Å, 0 to 1 H at 0.99 Å

* * *

Polymorphs of LiFeOF (±0.6 kcal/mol)

a) P2/m, 37.9 Å³ per formula unit, relative energy 0.0 kcal/mol; a = 2.937 Å, b = 4.409 Å, c = 11.720 Å, β = 92.4 °
   Li: 4 F at 1.99–2.16 Å, 2 O at 2.20 Å
   Fe: 4 O at 1.99–2.16 Å, 2 F at 2.20 Å
   O: 4 Fe at 1.99–2.16 Å, 2 Li at 2.20 Å
   F: 4 Li at 1.99–2.16 Å, 2 Fe at 2.20 Å

b) Cmmm, 37.9 Å³ per formula unit, relative energy 0.3 kcal/mol; a = 3.982 Å, b = 4.324 Å, c = 4.407 Å
   Li: 4 F at 1.99–2.16 Å, 2 O at 2.20 Å
   Fe: 4 O at 1.99–2.16 Å, 2 F at 2.20 Å
   O: 4 Fe at 1.99–2.16 Å, 2 Li at 2.20 Å
   F: 4 Li at 1.99–2.16 Å, 2 Fe at 2.20 Å

* * *

Polymorphs of LiFeOF2 (±7 meV/atom)

a) P1, 53.9 Å³ per formula unit, relative energy 29 meV/atom
   Li: 2 to 4 F at 1.81–1.91 Å, 0 to 2 O at 1.87–1.97 Å
   Fe: 1 to 4 O at 1.82–2.06 Å, 2 to 5 F at 1.89–2.49 Å
   O: 2 to 3 Fe at 1.82–2.06 Å, 1 Li at 1.87–1.97 Å
   F: 1 to 2 Li at 1.81–1.91 Å, 1 to 3 Fe at 1.89–2.49 Å
b) C2/c, 53.3 Å³ per formula unit, relative energy 0 meV/atom
   Li: 3 F at 1.85–1.87 Å, 1 O at 1.93 Å
   Fe: 2 to 4 O at 1.97 Å, 2 to 4 F at 1.93–2.07 Å
   O: 1 Li at 1.93 Å, 3 Fe at 1.97 Å
   F: 1 to 2 Li at 1.85–1.87 Å, 1 to 2 Fe at 1.93–2.07 Å
c) P6_3/mmc, 53.8 Å³ per formula unit, relative energy 17 meV/atom
   Li: 6 F at 2.12 Å
   Fe: 3 O at 1.88 Å, 2 F at 1.94 Å
   O: 3 Fe at 1.88 Å
   F: 1 Fe at 1.94 Å, 3 Li at 2.12 Å